Crystal structures of KMg6Si (calculated, machine-learned potential, ±5 kJ/mol)

a) Pm, 209.3 Å³ per formula unit, relative energy 0.0 kJ/mol
   K: 2 Si at 3.31 Å, 12 Mg at 3.34–4.12 Å, 2 K at 4.14 Å
   Mg: 2 Si at 2.66 Å, 9 Mg at 3.09–3.43 Å, 1 K at 3.85 Å
   Mg: 2 Si at 2.73 Å, 8 Mg at 3.10–3.33 Å, 1 K at 3.49 Å
   Mg: 7 Mg at 3.08–3.43 Å, 2 K at 3.34–3.36 Å
   Mg: 8 Mg at 3.06–3.23 Å, 2 K at 3.92 Å
   Mg: 1 Si at 2.69 Å, 8 Mg at 3.06–3.27 Å, 2 K at 3.81 Å
   Mg: 1 Si at 2.95 Å, 6 Mg at 3.18–3.33 Å, 4 K at 3.91–4.12 Å
   Si: 6 Mg at 2.66–2.95 Å, 2 K at 3.31 Å

b) Amm2, 206.4 Å³ per formula unit, relative energy 44.4 kJ/mol
   K: 14 Mg at 3.34–4.19 Å, 2 Si at 3.42 Å, 2 K at 4.79 Å
   Mg: 1 Si at 2.77 Å, 8 Mg at 2.94–3.30 Å, 2 K at 3.64–4.02 Å
   Mg: 2 Si at 2.85 Å, 5 Mg at 3.03–3.30 Å, 2 K at 3.35 Å
   Mg: 8 Mg at 3.03–3.30 Å, 2 K at 3.34 Å
   Mg: 6 Mg at 3.18–3.30 Å, 4 K at 4.19 Å
   Si: 6 Mg at 2.77–2.85 Å, 2 K at 3.42 Å

---

Crystal structures of KSiO3 (±0.8 kcal/mol)

a) P2_1/c, 73.6 Å³ per formula unit, relative energy 0.0 kcal/mol
   K: 9 to 10 O at 2.61–3.51 Å
   Si: 4 O at 1.55–1.70 Å
   O: 1 to 2 Si at 1.55–1.70 Å, 2 to 4 K at 2.61–3.51 Å, 0 to 1 O at 1.48 Å

b) Pm-3m, 47.8 Å³ per formula unit, relative energy 48.3 kcal/mol
   K: 12 O at 2.57 Å
   Si: 6 O at 1.81 Å
   O: 2 Si at 1.81 Å, 4 K at 2.57 Å

c) Cmce, 79.1 Å³ per formula unit, relative energy 11.6 kcal/mol
   K: 8 O at 2.62–3.38 Å
   Si: 4 O at 1.58–1.64 Å
   O: 1 to 2 Si at 1.58–1.64 Å, 2 to 4 K at 2.62–3.38 Å

---

Crystal structures of KNaSi2O5 (±7 meV/atom)

a) P2_1/c, 130.1 Å³ per formula unit, relative energy 8 meV/atom
   K: 6 to 8 O at 2.59–3.53 Å
   Na: 4 to 6 O at 2.22–3.04 Å
   Si: 4 O at 1.56–1.65 Å
   O: 1 to 2 Si at 1.56–1.65 Å, 1 to 2 K at 2.59–3.53 Å, 0 to 2 Na at 2.22–3.04 Å

b) P2_1/c, 120.2 Å³ per formula unit, relative energy 0 meV/atom
   K: 10 O at 2.74–3.53 Å
   Na: 6 O at 2.24–2.58 Å
   Si: 4 O at 1.56–1.66 Å
   O: 1 to 2 Si at 1.56–1.66 Å, 0 to 3 Na at 2.24–2.58 Å, 1 to 3 K at 2.74–3.53 Å

---

Crystal structures of KVOF3 (±4 kJ/mol)

A) Pnma, 87.0 Å³ per formula unit, relative energy 0.0 kJ/mol
   K: 7 F at 2.64–2.81 Å, 2 O at 2.79 Å
   K: 7 F at 2.63–3.25 Å, 2 O at 2.83 Å
   V: 1 O at 1.60 Å, 5 F at 1.87–2.17 Å
   O: 1 V at 1.60 Å, 2 K at 2.79–2.83 Å
   F: 2 V at 1.97 Å, 2 K at 2.83–3.25 Å
   F: 2 V at 1.99 Å, 2 K at 2.78–2.80 Å
   F: 1 V at 1.87 Å, 3 K at 2.63–2.81 Å
   F: 2 V at 1.96–2.17 Å, 2 K at 2.64–2.79 Å

B) C2/m, 87.0 Å³ per formula unit, relative energy 0.0 kJ/mol
   K: 7 F at 2.61–3.17 Å, 2 O at 2.82 Å
   K: 7 F at 2.62–2.84 Å, 2 O at 2.80 Å
   V: 1 O at 1.60 Å, 5 F at 1.88–2.16 Å
   O: 1 V at 1.60 Å, 2 K at 2.80–2.82 Å
   F: 2 V at 1.97 Å, 2 K at 2.84–3.17 Å
   F: 2 V at 1.99 Å, 2 K at 2.78–2.84 Å
   F: 2 V at 1.96–2.16 Å, 2 K at 2.62–2.80 Å
   F: 1 V at 1.88 Å, 3 K at 2.61–2.84 Å